# Crystal structures (computed, from a machine-learned potential, ±0.03 eV/atom)

BaEuDySbO6
Space group F-43m (No. 216), 40 atoms in the conventional cell
Cell: a = 8.340 Å
Ba ×4 at 0.0000 0.0000 0.5000; neighbours 12 O at 2.95 Å
Eu ×4 at 0.5000 0.0000 0.5000; neighbours 12 O at 2.95 Å
Dy ×4 at 0.2500 0.2500 0.7500; neighbours 6 O at 2.20 Å
Sb ×4 at 0.2500 0.7500 0.7500; neighbours 6 O at 1.97 Å
O ×24 at 0.4861 0.2500 0.2500; neighbours 1 Sb at 1.97 Å, 1 Dy at 2.20 Å, 2 Ba at 2.95 Å, 2 Eu at 2.95 Å
Volume 145.0 Å³ per formula unit, formation energy -2.997 eV/atom

---

BaEuDySnO6
Space group P2/c (No. 13), 40 atoms in the conventional cell
Cell: a = 8.298 Å, b = 8.251 Å, c = 11.775 Å, β = 134.76 °
Ba ×2 at 0.5000 0.7327 0.7500; neighbours 12 O at 2.62–3.58 Å
Ba ×2 at 0.5000 0.7669 0.2500; neighbours 10 O at 2.64–3.11 Å
Eu ×2 at 0.0000 0.3089 0.7500; neighbours 8 O at 2.34–3.03 Å
Eu ×2 at 0.0000 0.2259 0.2500; neighbours 8 O at 2.30–3.19 Å
Dy ×2 at 0.5000 0.5000 0.0000; neighbours 6 O at 2.20–2.28 Å
Dy ×2 at 0.0000 0.0000 0.5000; neighbours 6 O at 2.23 Å
Sn ×2 at 0.5000 0.0000 0.5000; neighbours 6 O at 2.06–2.09 Å
Sn ×2 at 0.0000 0.5000 0.0000; neighbours 6 O at 2.03–2.12 Å
O ×4 at 0.7267 0.9413 0.7395; neighbours 1 Sn at 2.06 Å, 1 Dy at 2.23 Å, 1 Eu at 2.58 Å, 2 Ba at 2.62–3.11 Å
O ×4 at 0.8225 0.5529 0.7596; neighbours 1 Sn at 2.12 Å, 1 Dy at 2.28 Å, 2 Eu at 2.40–2.54 Å, 1 Ba at 2.99 Å
O ×4 at 0.3851 0.7608 0.4404; neighbours 1 Sn at 2.09 Å, 1 Dy at 2.26 Å, 1 Eu at 2.34 Å, 2 Ba at 2.99–3.06 Å
O ×4 at 0.9939 0.7381 0.4450; neighbours 1 Sn at 2.06 Å, 1 Dy at 2.25 Å, 1 Eu at 2.36 Å, 2 Ba at 2.98–3.05 Å
O ×4 at 0.2359 0.0662 0.4755; neighbours 1 Sn at 2.07 Å, 1 Dy at 2.24 Å, 1 Eu at 2.30 Å, 2 Ba at 2.68–3.58 Å
O ×4 at 0.2828 0.4741 0.5430; neighbours 1 Sn at 2.03 Å, 1 Dy at 2.20 Å, 2 Ba at 2.64–2.75 Å, 2 Eu at 3.03–3.19 Å
Volume 143.1 Å³ per formula unit, formation energy -3.093 eV/atom

---

BaEuDyVO6
Space group F-43m (No. 216), 40 atoms in the conventional cell
Cell: a = 8.159 Å
Ba ×4 at 0.0000 0.5000 0.5000; neighbours 12 O at 2.89 Å
Eu ×4 at 0.0000 0.5000 0.0000; neighbours 12 O at 2.89 Å
Dy ×4 at 0.2500 0.2500 0.7500; neighbours 6 O at 2.20 Å
V ×4 at 0.7500 0.2500 0.7500; neighbours 6 O at 1.88 Å
O ×24 at 0.0194 0.7500 0.7500; neighbours 1 V at 1.88 Å, 1 Dy at 2.20 Å, 2 Ba at 2.89 Å, 2 Eu at 2.89 Å
Volume 135.8 Å³ per formula unit, formation energy -3.160 eV/atom

---

BaNdDyFeO6
Space group F-43m (No. 216), 40 atoms in the conventional cell
Cell: a = 8.056 Å
Ba ×4 at 0.2500 0.2500 0.7500; neighbours 12 O at 2.85 Å
Nd ×4 at 0.7500 0.2500 0.7500; neighbours 12 O at 2.85 Å
Dy ×4 at 0.5000 0.0000 0.5000; neighbours 6 O at 2.16 Å
Fe ×4 at 0.5000 0.5000 0.5000; neighbours 6 O at 1.87 Å
O ×24 at 0.2679 0.5000 0.5000; neighbours 1 Fe at 1.87 Å, 1 Dy at 2.16 Å, 2 Nd at 2.85 Å, 2 Ba at 2.85 Å
Volume 130.7 Å³ per formula unit, formation energy -2.837 eV/atom

# Crystal structure (±0.7 kcal/mol per atom)

### BaDyFe2O5
Space group P4/mmm (No. 123), 9 atoms in the conventional cell
Cell: a = 3.919 Å, c = 7.423 Å
Ba ×1 at 0.0000 0.0000 0.0000; neighbours 12 O at 2.77–3.03 Å
Dy ×1 at 0.0000 0.0000 0.5000; neighbours 8 O at 2.41 Å
Fe ×2 at 0.5000 0.5000 0.7341; neighbours 5 O at 1.97 Å
O ×4 at 0.0000 0.5000 0.6892; neighbours 2 Fe at 1.99 Å, 2 Dy at 2.41 Å, 2 Ba at 3.03 Å
O ×1 at 0.5000 0.5000 0.0000; neighbours 2 Fe at 1.97 Å, 4 Ba at 2.77 Å
Volume 114.0 Å³ per formula unit, formation energy -540 kcal/mol
Same arrangement of atoms: BaNdFe2O5, BaTbFe2O5, BaCo2YO5, BaCo2GdO5